## Li3NiV4O12 polymorphs (calculated, ±13 kJ/mol)

A) P1, 229.8 Å³ per formula unit, relative energy 4.3 kJ/mol
   Li: 4 to 6 O at 1.95–2.34 Å
   V: 4 to 5 O at 1.63–2.31 Å
   Ni: 6 O at 1.96–2.16 Å
   O: 1 to 2 V at 1.63–2.31 Å, 0 to 2 Li at 1.95–2.34 Å, 0 to 1 Ni at 1.96–2.16 Å
B) P1, 189.4 Å³ per formula unit, relative energy 0.0 kJ/mol
   Li: 6 O at 1.91–2.32 Å
   V: 6 O at 1.68–2.36 Å
   Ni: 6 O at 1.99–2.08 Å
   O: 2 V at 1.68–2.36 Å, 1 to 2 Li at 1.91–2.32 Å, 0 to 1 Ni at 1.99–2.08 Å